## Relaxed crystal structure (computed, ±3 kJ/mol per atom)

### Ca3Cd5P8O28
Space group P1 (No. 1), 44 atoms in the conventional cell
Cell: a = 6.633 Å, b = 6.642 Å, c = 13.191 Å, α = 87.08 °, β = 83.77 °, γ = 65.55 °
Ca ×1 at 0.7604 0.6931 0.1886; neighbours 8 O at 2.35–2.92 Å
Ca ×1 at 0.2405 0.3207 0.8130; neighbours 7 O at 2.33–2.70 Å
Ca ×1 at 0.2398 0.3062 0.3122; neighbours 8 O at 2.33–2.96 Å
Cd ×1 at 0.6101 0.2569 0.5734; neighbours 6 O at 2.25–2.33 Å
Cd ×1 at 0.6135 0.2623 0.0753; neighbours 6 O at 2.26–2.33 Å
Cd ×1 at 0.3943 0.7430 0.9239; neighbours 6 O at 2.24–2.34 Å
Cd ×1 at 0.3792 0.7397 0.4231; neighbours 6 O at 2.23–2.35 Å
Cd ×1 at 0.7719 0.6779 0.6878; neighbours 6 O at 2.26–2.45 Å
P ×1 at 0.1313 0.1922 0.5684; neighbours 4 O at 1.50–1.62 Å
P ×1 at 0.1350 0.1928 0.0659; neighbours 4 O at 1.51–1.62 Å
P ×1 at 0.8688 0.8150 0.9316; neighbours 4 O at 1.51–1.62 Å
P ×1 at 0.8618 0.8022 0.4371; neighbours 4 O at 1.50–1.63 Å
P ×1 at 0.2620 0.7627 0.6727; neighbours 4 O at 1.50–1.58 Å
P ×1 at 0.2593 0.7721 0.1762; neighbours 4 O at 1.50–1.58 Å
P ×1 at 0.7410 0.2396 0.8238; neighbours 4 O at 1.50–1.59 Å
P ×1 at 0.7400 0.2233 0.3240; neighbours 4 O at 1.50–1.59 Å
O ×1 at 0.3941 0.8074 0.7502; neighbours 1 P at 1.53 Å, 2 Cd at 2.31–2.35 Å
O ×1 at 0.3667 0.8401 0.2570; neighbours 1 P at 1.52 Å, 1 Cd at 2.26 Å, 2 Ca at 2.46–2.96 Å
O ×1 at 0.6241 0.1858 0.7433; neighbours 1 P at 1.52 Å, 1 Cd at 2.27 Å, 1 Ca at 2.41 Å
O ×1 at 0.6373 0.1520 0.2425; neighbours 1 P at 1.52 Å, 1 Cd at 2.29 Å, 2 Ca at 2.49–2.92 Å
O ×1 at 0.2430 0.1086 0.9597; neighbours 1 P at 1.52 Å, 1 Cd at 2.26 Å, 1 Ca at 2.33 Å
O ×1 at 0.2366 0.1067 0.4623; neighbours 1 P at 1.52 Å, 1 Cd at 2.28 Å, 1 Ca at 2.33 Å
O ×1 at 0.7564 0.8845 0.5446; neighbours 1 P at 1.53 Å, 2 Cd at 2.26–2.29 Å
O ×1 at 0.7599 0.8977 0.0378; neighbours 1 P at 1.52 Å, 1 Cd at 2.26 Å, 1 Ca at 2.35 Å
O ×1 at 0.8949 0.3686 0.5696; neighbours 1 P at 1.52 Å, 2 Cd at 2.29–2.45 Å
O ×1 at 0.9011 0.3712 0.0670; neighbours 1 P at 1.51 Å, 1 Cd at 2.29 Å, 1 Ca at 2.53 Å
O ×1 at 0.1035 0.6382 0.9317; neighbours 1 P at 1.51 Å, 1 Cd at 2.30 Å, 1 Ca at 2.48 Å
O ×1 at 0.0958 0.6246 0.4340; neighbours 1 P at 1.51 Å, 1 Cd at 2.29 Å, 1 Ca at 2.51 Å
O ×1 at 0.0949 0.9887 0.6277; neighbours 2 P at 1.58–1.62 Å
O ×1 at 0.0955 0.9877 0.1225; neighbours 2 P at 1.58–1.62 Å
O ×1 at 0.9074 0.0190 0.8736; neighbours 2 P at 1.59–1.62 Å
O ×1 at 0.8996 0.0103 0.3819; neighbours 2 P at 1.59–1.63 Å
O ×1 at 0.2819 0.2456 0.6292; neighbours 1 P at 1.50 Å, 1 Cd at 2.25 Å, 1 Ca at 2.46 Å
O ×1 at 0.2861 0.2428 0.1280; neighbours 1 P at 1.51 Å, 1 Cd at 2.26 Å, 1 Ca at 2.45 Å
O ×1 at 0.7176 0.7640 0.8696; neighbours 1 P at 1.51 Å, 2 Cd at 2.24–2.45 Å
O ×1 at 0.7095 0.7556 0.3745; neighbours 1 P at 1.50 Å, 1 Cd at 2.26 Å, 1 Ca at 2.47 Å
O ×1 at 0.1138 0.6543 0.7183; neighbours 1 P at 1.50 Å, 1 Cd at 2.29 Å, 1 Ca at 2.36 Å
O ×1 at 0.1185 0.6530 0.2174; neighbours 1 P at 1.50 Å, 2 Ca at 2.35–2.43 Å
O ×1 at 0.8864 0.3554 0.7844; neighbours 1 P at 1.50 Å, 1 Cd at 2.32 Å, 1 Ca at 2.33 Å
O ×1 at 0.8821 0.3418 0.2840; neighbours 1 P at 1.50 Å, 2 Ca at 2.35–2.46 Å
O ×1 at 0.4288 0.6356 0.5850; neighbours 1 P at 1.52 Å, 2 Cd at 2.23–2.30 Å
O ×1 at 0.4470 0.6443 0.0947; neighbours 1 P at 1.53 Å, 2 Cd at 2.33 Å, 1 Ca at 2.67 Å
O ×1 at 0.5600 0.3630 0.9088; neighbours 1 P at 1.54 Å, 2 Cd at 2.29–2.31 Å, 1 Ca at 2.70 Å
O ×1 at 0.5488 0.3537 0.4036; neighbours 1 P at 1.53 Å, 2 Cd at 2.33–2.35 Å, 1 Ca at 2.62 Å
Volume 525.9 Å³ per formula unit, formation energy -10985 kJ/mol

## Relaxed crystal structures (±0.05 eV/atom)

Y2RuPd
Space group Fm-3m (No. 225), 16 atoms in the conventional cell
Cell: a = 6.841 Å
Y ×8 at 0.2500 0.2500 0.2500; neighbours 4 Ru at 2.96 Å, 4 Pd at 2.96 Å, 6 Y at 3.42 Å
Pd ×4 at 0.0000 0.0000 0.0000; neighbours 8 Y at 2.96 Å, 6 Ru at 3.42 Å
Ru ×4 at 0.5000 0.5000 0.5000; neighbours 8 Y at 2.96 Å, 6 Pd at 3.42 Å
Volume 80.0 Å³ per formula unit, formation energy -0.618 eV/atom
Same arrangement of atoms: CaZrRh2, Zr2TcCu, ScVOs2, LiCuCd2

Fe4Ti2O9
Space group Cc (No. 9), 60 atoms in the conventional cell
Cell: a = 9.611 Å, b = 5.047 Å, c = 12.588 Å, β = 93.74 °
Ti ×4 at 0.3051 0.5048 0.5459; neighbours 6 O at 1.83–2.16 Å
Ti ×4 at 0.1395 0.9969 0.7209; neighbours 6 O at 1.83–2.18 Å
Fe ×4 at 0.3608 0.4934 0.7840; neighbours 6 O at 2.04–2.17 Å
Fe ×4 at 0.0261 0.5007 0.6173; neighbours 6 O at 1.95–2.11 Å
Fe ×4 at 0.4723 0.9964 0.8804; neighbours 6 O at 1.94–2.16 Å
Fe ×4 at 0.1908 0.9957 0.9529; neighbours 6 O at 2.01–2.17 Å
O ×4 at 0.0507 0.8447 0.3463; neighbours 3 Fe at 1.94–2.10 Å, 1 Ti at 2.01 Å
O ×4 at 0.1699 0.8029 0.5929; neighbours 2 Ti at 1.92–2.10 Å, 2 Fe at 2.06–2.09 Å
O ×4 at 0.0041 0.6906 0.7498; neighbours 3 Fe at 1.95–2.12 Å, 1 Ti at 2.07 Å
O ×4 at 0.1173 0.6321 0.9822; neighbours 3 Fe at 1.95–2.07 Å, 1 Ti at 2.05 Å
O ×4 at 0.2134 0.6725 0.1812; neighbours 2 Ti at 1.89–2.16 Å, 2 Fe at 2.04–2.11 Å
O ×4 at 0.4470 0.3529 0.1415; neighbours 2 Ti at 1.90–2.18 Å, 2 Fe at 1.97–2.17 Å
O ×4 at 0.3372 0.3052 0.9259; neighbours 1 Ti at 1.83 Å, 3 Fe at 2.05–2.14 Å
O ×4 at 0.3855 0.1741 0.5190; neighbours 1 Ti at 1.88 Å, 3 Fe at 1.98–2.17 Å
O ×4 at 0.2804 0.1396 0.3097; neighbours 1 Ti at 1.83 Å, 3 Fe at 2.04–2.16 Å
Volume 152.3 Å³ per formula unit, formation energy -2.270 eV/atom

Li4CrTe3O12
Space group P2 (No. 3), 20 atoms in the conventional cell
Cell: a = 4.894 Å, b = 8.468 Å, c = 5.116 Å, β = 91.41 °
Li ×1 at 0.0000 0.2901 0.5000; neighbours 6 O at 1.99–2.28 Å
Li ×1 at 0.5000 0.1416 0.5000; neighbours 4 O at 1.86–2.28 Å
Li ×1 at 0.0000 0.7030 0.0000; neighbours 6 O at 2.00–2.22 Å
Li ×1 at 0.5000 0.8196 0.0000; neighbours 4 O at 1.89–2.17 Å
Cr ×1 at 0.0000 0.9008 0.5000; neighbours 6 O at 1.97–2.01 Å
Te ×1 at 0.5000 0.3947 0.0000; neighbours 6 O at 2.01–2.07 Å
Te ×1 at 0.5000 0.6024 0.5000; neighbours 6 O at 1.88–2.00 Å
Te ×1 at 0.0000 0.0737 0.0000; neighbours 6 O at 1.90–1.96 Å
O ×2 at 0.2626 0.7448 0.6594; neighbours 1 Te at 1.88 Å, 1 Cr at 2.00 Å, 2 Li at 2.17–2.22 Å
O ×2 at 0.2911 0.4263 0.6606; neighbours 1 Li at 1.99 Å, 2 Te at 2.00 Å
O ×2 at 0.2021 0.0745 0.6886; neighbours 2 Li at 1.86–2.28 Å, 1 Te at 1.90 Å, 1 Cr at 2.01 Å
O ×2 at 0.7100 0.5728 0.8231; neighbours 2 Te at 1.94–2.05 Å, 1 Li at 2.00 Å
O ×2 at 0.7950 0.9122 0.8250; neighbours 2 Li at 1.89–2.21 Å, 1 Te at 1.91 Å, 1 Cr at 1.97 Å
O ×2 at 0.7666 0.2359 0.8360; neighbours 2 Te at 1.96–2.07 Å, 2 Li at 2.14–2.28 Å
Volume 211.9 Å³ per formula unit, formation energy -1.671 eV/atom